Relaxed crystal structures (computed, ±1.2 kcal/mol per atom)

Co3NbP4O16
Space group Pm (No. 6), 24 atoms in the conventional cell
Cell: a = 4.863 Å, b = 5.844 Å, c = 9.766 Å, β = 91.08 °
Nb ×1 at 0.0510 0.5000 0.7218; neighbours 6 O at 1.86–2.06 Å
Co ×1 at 0.9494 0.0000 0.2645; neighbours 6 O at 1.83–2.09 Å
Co ×1 at 0.5579 0.0000 0.7788; neighbours 6 O at 1.93–2.30 Å
Co ×1 at 0.4338 0.5000 0.2319; neighbours 6 O at 1.97–2.21 Å
P ×1 at 0.8970 0.5000 0.3976; neighbours 4 O at 1.49–1.63 Å
P ×1 at 0.6413 0.5000 0.9139; neighbours 4 O at 1.46–1.58 Å
P ×1 at 0.3793 0.0000 0.0955; neighbours 4 O at 1.51–1.55 Å
P ×1 at 0.0773 0.0000 0.5851; neighbours 4 O at 1.49–1.60 Å
O ×1 at 0.8389 0.5000 0.5617; neighbours 1 P at 1.63 Å, 1 Nb at 1.86 Å
O ×2 at 0.7504 0.2911 0.3381; neighbours 1 P at 1.52 Å, 2 Co at 2.09–2.21 Å
O ×1 at 0.7765 0.0000 0.6131; neighbours 1 P at 1.49 Å, 1 Co at 1.95 Å
O ×1 at 0.6895 0.0000 0.1264; neighbours 1 P at 1.53 Å, 1 Co at 1.83 Å
O ×2 at 0.7935 0.3008 0.8374; neighbours 1 P at 1.58 Å, 1 Nb at 2.06 Å, 1 Co at 2.17 Å
O ×1 at 0.6701 0.5000 0.0631; neighbours 1 P at 1.46 Å, 1 Co at 2.03 Å
O ×1 at 0.3393 0.0000 0.9413; neighbours 1 P at 1.51 Å, 1 Co at 1.93 Å
O ×2 at 0.2322 0.7961 0.1651; neighbours 1 P at 1.55 Å, 2 Co at 2.07 Å
O ×1 at 0.3423 0.5000 0.8607; neighbours 1 P at 1.53 Å, 1 Nb at 1.94 Å
O ×1 at 0.2034 0.5000 0.3962; neighbours 1 P at 1.49 Å, 1 Co at 1.97 Å
O ×2 at 0.2229 0.7929 0.6644; neighbours 1 P at 1.60 Å, 1 Nb at 1.99 Å, 1 Co at 2.30 Å
O ×1 at 0.1549 0.0000 0.4382; neighbours 1 P at 1.49 Å, 1 Co at 1.95 Å
Volume 277.5 Å³ per formula unit, formation energy -1215 kcal/mol

Tl3SbS3
Space group R3m (No. 160), 21 atoms in the conventional cell
Cell: a = 9.412 Å, c = 7.332 Å
Tl ×9 at 0.1275 0.2550 0.4279; neighbours 5 S at 3.00–3.44 Å
Sb ×3 at 0.0000 0.0000 0.9990; neighbours 3 S at 2.44 Å
S ×9 at 0.7378 0.8689 0.8389; neighbours 1 Sb at 2.44 Å, 5 Tl at 3.00–3.44 Å
Volume 187.5 Å³ per formula unit, formation energy -55 kcal/mol
Same arrangement of atoms: Tl3AsS3

LiFe5O8
Space group R-3m (No. 166), 42 atoms in the conventional cell
Cell: a = 5.880 Å, c = 14.252 Å
Li ×3 at 0.6667 0.3333 0.3333; neighbours 6 O at 2.07 Å
Fe ×6 at 0.3333 0.6667 0.2867; neighbours 4 O at 1.87–1.92 Å
Fe ×9 at 0.3333 0.1667 0.1667; neighbours 6 O at 1.99–2.04 Å
O ×18 at 0.1598 0.8402 0.0897; neighbours 3 Fe at 1.87–1.99 Å, 1 Li at 2.07 Å
O ×6 at 0.3333 0.6667 0.9122; neighbours 4 Fe at 1.92–2.04 Å
Volume 142.2 Å³ per formula unit, formation energy -577 kcal/mol

La3Si2ClO8
Space group C2/c (No. 15), 56 atoms in the conventional cell
Cell: a = 14.401 Å, b = 6.502 Å, c = 8.831 Å, β = 98.44 °
La ×8 at 0.3148 0.8951 0.8307; neighbours 8 O at 2.47–2.85 Å, 1 Cl at 2.91 Å
La ×4 at 0.5000 0.4302 0.7500; neighbours 8 O at 2.56–2.67 Å, 2 Cl at 2.97–3.53 Å
Si ×8 at 0.1586 0.9444 0.5275; neighbours 4 O at 1.61–1.64 Å
Cl ×4 at 0.5000 0.9738 0.7500; neighbours 4 La at 2.91–3.53 Å
O ×8 at 0.3455 0.6152 0.6524; neighbours 1 Si at 1.63 Å, 3 La at 2.49–2.74 Å
O ×8 at 0.4218 0.6215 0.9680; neighbours 1 Si at 1.64 Å, 3 La at 2.54–2.67 Å
O ×8 at 0.2406 0.5572 0.9192; neighbours 1 Si at 1.63 Å, 3 La at 2.47–2.61 Å
O ×8 at 0.1455 0.7645 0.6482; neighbours 1 Si at 1.61 Å, 3 La at 2.47–2.85 Å
Volume 204.5 Å³ per formula unit, formation energy -1163 kcal/mol

K2CdPb
Space group Cmcm (No. 63), 16 atoms in the conventional cell
Cell: a = 10.802 Å, b = 8.560 Å, c = 6.373 Å
K ×8 at 0.3254 0.6444 0.7500; neighbours 4 Pb at 3.68–3.77 Å, 7 K at 3.77–4.58 Å, 4 Cd at 3.92–4.05 Å
Cd ×4 at 0.0000 0.5000 0.0000; neighbours 2 Pb at 2.84 Å, 2 Cd at 3.19 Å, 8 K at 3.92–4.05 Å
Pb ×4 at 0.0000 0.7751 0.7500; neighbours 2 Cd at 2.84 Å, 8 K at 3.68–3.77 Å
Volume 147.3 Å³ per formula unit, formation energy -19 kcal/mol

Li3Mn4O8
Space group P-1 (No. 2), 15 atoms in the conventional cell
Cell: a = 5.579 Å, b = 5.616 Å, c = 5.768 Å, α = 71.44 °, β = 61.11 °, γ = 60.45 °
Li ×2 at 0.2320 0.9993 0.0032; neighbours 6 O at 2.01–2.16 Å
Li ×1 at 0.0000 0.5000 0.5000; neighbours 6 O at 1.95–2.22 Å
Mn ×1 at 0.5000 0.5000 0.0000; neighbours 6 O at 1.90–2.01 Å, 2 Mn at 2.79 Å
Mn ×1 at 0.0000 0.5000 0.0000; neighbours 6 O at 1.91–2.08 Å, 2 Mn at 2.79 Å
Mn ×2 at 0.2877 0.9514 0.4704; neighbours 5 O at 1.88–2.12 Å
O ×2 at 0.4311 0.2921 0.8528; neighbours 3 Mn at 1.90–2.12 Å, 2 Li at 2.12–2.16 Å
O ×2 at 0.9216 0.2973 0.8544; neighbours 2 Mn at 1.90 Å, 3 Li at 1.95–2.05 Å
O ×2 at 0.4782 0.2137 0.3164; neighbours 3 Mn at 1.93–2.01 Å, 2 Li at 2.01–2.22 Å
O ×2 at 0.9948 0.2026 0.3276; neighbours 3 Mn at 1.88–2.08 Å, 2 Li at 2.01–2.22 Å
Volume 136.9 Å³ per formula unit, formation energy -720 kcal/mol

---

LiCo3NbP6O24 polymorphs (±7 meV/atom)

1) R3, 407.3 Å³ per formula unit, energy above the lowest 0 meV/atom; a = 8.049 Å, c = 21.777 Å
   Li: 3 O at 2.01 Å
   Nb: 6 O at 1.93–1.98 Å
   Co: 6 O at 1.83–2.03 Å
   P: 4 O at 1.50–1.56 Å
   O: 1 P at 1.50–1.56 Å, 0 to 1 Co at 1.83–2.03 Å, 0 to 1 Li at 2.01 Å, 0 to 1 Nb at 1.93–1.98 Å
2) P1, 442.7 Å³ per formula unit, energy above the lowest 34 meV/atom; a = 8.496 Å, b = 8.507 Å, c = 8.530 Å, α = 60.2 °, β = 60.8 °, γ = 61.1 °
   Li: 6 O at 2.06–2.39 Å
   Nb: 6 O at 1.90–2.01 Å
   Co: 6 O at 1.85–2.14 Å
   P: 4 O at 1.49–1.57 Å
   O: 1 P at 1.49–1.57 Å, 0 to 1 Co at 1.85–2.14 Å, 0 to 1 Li at 2.06–2.39 Å, 0 to 1 Nb at 1.90–2.01 Å

---

Mg6NbCo polymorphs

A) Amm2, 153.6 Å³ per formula unit, relative energy 0 meV/atom; a = 4.739 Å, b = 5.922 Å, c = 10.947 Å
   Mg (0.000, 0.739, 0.081): 2 Co at 2.81–3.41 Å, 8 Mg at 2.84–3.14 Å, 2 Nb at 3.02 Å
   Mg (0.000, 0.000, 0.325): 10 Mg at 2.92–3.14 Å, 2 Co at 2.97 Å
   Mg (0.500, 0.257, 0.424): 8 Mg at 2.88–3.19 Å, 2 Nb at 2.92–3.30 Å, 2 Co at 3.07 Å
   Mg (0.500, 0.000, 0.169): 10 Mg at 2.92–3.19 Å, 2 Nb at 2.97 Å
   Nb (0.500, 0.500, 0.192): 2 Co at 2.66 Å, 10 Mg at 2.92–3.30 Å
   Co (0.000, 0.500, 0.303): 2 Nb at 2.66 Å, 10 Mg at 2.81–3.41 Å

B) Pm, 153.9 Å³ per formula unit, relative energy 9 meV/atom; a = 5.877 Å, b = 4.589 Å, c = 5.961 Å, β = 106.8 °
   Mg (0.658, 0.000, 0.948): 9 Mg at 2.94–3.32 Å, 2 Nb at 2.97–3.04 Å, 1 Co at 2.97 Å
   Mg (0.129, 0.000, 0.692): 2 Co at 2.83–3.15 Å, 9 Mg at 2.88–3.36 Å, 2 Nb at 3.12–3.52 Å
   Mg (0.885, 0.500, 0.280): 9 Mg at 2.85–3.36 Å, 2 Co at 2.89 Å, 2 Nb at 3.14 Å
   Mg (0.349, 0.500, 0.093): 2 Co at 2.76 Å, 9 Mg at 2.83–3.29 Å, 2 Nb at 3.09 Å
   Mg (0.364, 0.500, 0.571): 9 Mg at 2.81–3.47 Å, 2 Nb at 2.91 Å, 2 Co at 3.06 Å
   Mg (0.861, 0.500, 0.764): 9 Mg at 2.81–3.47 Å, 2 Nb at 3.17 Å
   Nb (0.589, 0.000, 0.422): 1 Co at 2.42 Å, 12 Mg at 2.91–3.52 Å
   Co (0.165, 0.000, 0.230): 1 Nb at 2.42 Å, 9 Mg at 2.76–3.15 Å

---

NbCo polymorphs (±0.3 kcal/mol)

1) Pm-3m, 29.1 Å³ per formula unit, relative energy 5.6 kcal/mol
   Nb: 8 Co at 2.66 Å, 6 Nb at 3.07 Å
   Co: 8 Nb at 2.66 Å, 6 Co at 3.07 Å

2) R-3m, 28.0 Å³ per formula unit, relative energy 0.0 kcal/mol
   Nb: 6 to 12 Co at 2.52–2.99 Å, 4 to 9 Nb at 2.60–3.13 Å
   Co: 4 to 6 Co at 2.40–2.51 Å, 6 to 8 Nb at 2.52–2.99 Å

---

Relaxed crystal structure (±0.03 eV/atom)

### CoNb2O6
Space group P1 (No. 1), 18 atoms in the conventional cell
Cell: a = 5.620 Å, b = 5.620 Å, c = 7.306 Å, α = 72.50 °, β = 72.47 °, γ = 73.42 °
Nb ×1 at 0.3068 0.3695 0.6776; neighbours 6 O at 1.89–2.09 Å
Nb ×1 at 0.3533 0.3058 0.1813; neighbours 6 O at 1.88–2.21 Å
Nb ×1 at 0.0213 0.9797 0.9784; neighbours 6 O at 1.83–2.15 Å
Nb ×1 at 0.6876 0.6437 0.3508; neighbours 6 O at 1.83–2.15 Å
Co ×1 at 0.6612 0.6731 0.8355; neighbours 6 O at 2.03–2.10 Å
Co ×1 at 0.9935 0.0038 0.4949; neighbours 6 O at 2.03–2.12 Å
O ×1 at 0.7684 0.7611 0.5273; neighbours 1 Nb at 1.83 Å, 2 Co at 2.03–2.09 Å
O ×1 at 0.9056 0.8957 0.8023; neighbours 1 Nb at 1.83 Å, 2 Co at 2.03–2.08 Å
O ×1 at 0.1104 0.1166 0.1833; neighbours 2 Nb at 1.95–2.11 Å, 1 Co at 2.12 Å
O ×1 at 0.5520 0.5559 0.1438; neighbours 2 Nb at 1.94–2.11 Å, 1 Co at 2.10 Å
O ×1 at 0.4137 0.4359 0.8757; neighbours 2 Nb at 1.89–2.08 Å, 1 Co at 2.09 Å
O ×1 at 0.2353 0.2511 0.4579; neighbours 2 Nb at 1.88–2.09 Å, 1 Co at 2.12 Å
O ×1 at 0.6428 0.0234 0.1653; neighbours 3 Nb at 1.92–2.15 Å
O ×1 at 0.0292 0.6381 0.1652; neighbours 3 Nb at 1.99–2.21 Å
O ×1 at 0.3572 0.9866 0.8217; neighbours 2 Nb at 1.89–2.07 Å, 1 Co at 2.08 Å
O ×1 at 0.9683 0.3543 0.8303; neighbours 2 Nb at 1.90–2.04 Å, 1 Co at 2.10 Å
O ×1 at 0.6812 0.3086 0.5089; neighbours 2 Nb at 1.89–2.08 Å, 1 Co at 2.08 Å
O ×1 at 0.3122 0.6972 0.4999; neighbours 2 Nb at 1.91–2.04 Å, 1 Co at 2.10 Å
Volume 102.5 Å³ per formula unit, formation energy −2.493 eV/atom

---

Nb3Co8Si polymorphs (±7 meV/atom)

A) P3m1, 148.0 Å³ per formula unit, relative energy 6 meV/atom
   Nb: 12 Co at 2.67–2.92 Å, 0 to 3 Si at 2.81–2.84 Å, 1 to 4 Nb at 2.87–2.98 Å
   Co: 6 Co at 2.32–2.41 Å, 0 to 3 Si at 2.60–2.84 Å, 3 to 6 Nb at 2.67–2.92 Å
   Si: 12 Co at 2.60–2.84 Å, 4 Nb at 2.81–2.84 Å

B) P1, 147.8 Å³ per formula unit, relative energy 0 meV/atom
   Nb: 12 Co at 2.49–3.16 Å, 1 to 4 Nb at 2.94–2.95 Å, 0 to 3 Si at 2.82–2.85 Å
   Co: 6 Co at 2.33–2.42 Å, 3 to 6 Nb at 2.49–3.16 Å, 0 to 3 Si at 2.44–3.00 Å
   Si: 12 Co at 2.44–3.00 Å, 4 Nb at 2.82–2.85 Å